Crystal structures (calculated, from a machine-learned potential, ±1.2 kcal/mol per atom)

Sr3Os3N5
Space group P-1 (No. 2), 22 atoms in the conventional cell
Cell: a = 5.797 Å, b = 7.143 Å, c = 9.583 Å, α = 111.59 °, β = 102.59 °, γ = 93.75 °
Sr ×2 at 0.8294 0.4219 0.6206; neighbours 6 N at 2.56–3.11 Å
Sr ×2 at 0.6449 0.8581 0.8848; neighbours 6 N at 2.51–3.14 Å
Sr ×2 at 0.6563 0.6880 0.2013; neighbours 6 N at 2.49–3.45 Å
Os ×2 at 0.9061 0.3247 0.9812; neighbours 4 N at 1.89–2.08 Å, 1 Os at 2.53 Å
Os ×2 at 0.6398 0.9191 0.5828; neighbours 3 N at 1.90–1.97 Å, 2 Os at 2.63 Å
Os ×2 at 0.0743 0.8755 0.7050; neighbours 4 N at 1.84–2.13 Å, 1 Os at 2.63 Å
N ×2 at 0.8653 0.1098 0.7781; neighbours 3 Os at 1.94–2.13 Å, 4 Sr at 2.74–3.45 Å
N ×2 at 0.8230 0.7150 0.4893; neighbours 2 Os at 1.93–2.11 Å, 3 Sr at 2.56–2.81 Å
N ×2 at 0.7446 0.5292 0.9007; neighbours 2 Os at 2.07 Å, 4 Sr at 2.49–2.86 Å
N ×2 at 0.3512 0.9030 0.6442; neighbours 2 Os at 1.84–1.90 Å, 3 Sr at 2.67–2.76 Å
N ×2 at 0.0980 0.7930 0.8719; neighbours 2 Os at 1.88 Å, 4 Sr at 2.72–3.14 Å
Volume 177.7 Å³ per formula unit, formation energy −7 kcal/mol

Sr7OsN6
Space group P2_1/c (No. 14), 56 atoms in the conventional cell
Cell: a = 6.613 Å, b = 14.026 Å, c = 13.367 Å, β = 118.80 °
Sr ×4 at 0.2697 0.9806 0.0409; neighbours 5 N at 2.54–3.10 Å
Sr ×4 at 0.7941 0.0196 0.5312; neighbours 5 N at 2.49–2.83 Å
Sr ×4 at 0.5943 0.6287 0.2193; neighbours 5 N at 2.53–3.42 Å
Sr ×4 at 0.8527 0.3686 0.7201; neighbours 4 N at 2.53–2.74 Å
Sr ×4 at 0.3961 0.8832 0.2933; neighbours 5 N at 2.53–2.72 Å
Sr ×4 at 0.1732 0.1136 0.7851; neighbours 5 N at 2.46–2.96 Å
Sr ×4 at 0.9351 0.7479 0.9965; neighbours 4 N at 2.63–2.90 Å
Os ×4 at 0.4302 0.7565 0.0034; neighbours 4 N at 1.86–2.02 Å
N ×4 at 0.3723 0.7912 0.1252; neighbours 1 Os at 1.91 Å, 5 Sr at 2.53–2.96 Å
N ×4 at 0.8605 0.1975 0.6225; neighbours 1 Os at 2.02 Å, 5 Sr at 2.46–2.74 Å
N ×4 at 0.2731 0.5101 0.1739; neighbours 6 Sr at 2.53–2.83 Å
N ×4 at 0.0653 0.4884 0.6630; neighbours 6 Sr at 2.53–2.72 Å
N ×4 at 0.5653 0.6422 0.4675; neighbours 1 Os at 1.86 Å, 6 Sr at 2.54–3.42 Å
N ×4 at 0.4054 0.3664 0.9800; neighbours 1 Os at 1.99 Å, 5 Sr at 2.49–2.90 Å
Volume 271.6 Å³ per formula unit, formation energy −151 kcal/mol

ZnOsN2
Space group Pna2_1 (No. 33), 16 atoms in the conventional cell
Cell: a = 5.669 Å, b = 6.384 Å, c = 5.244 Å
Zn ×4 at 0.5632 0.3873 0.0123; neighbours 4 N at 2.02–2.06 Å
Os ×4 at 0.5507 0.9032 0.9881; neighbours 4 N at 1.92–1.98 Å
N ×4 at 0.6142 0.8576 0.3544; neighbours 2 Os at 1.92–1.98 Å, 2 Zn at 2.02–2.04 Å
N ×4 at 0.6169 0.3501 0.3952; neighbours 2 Os at 1.94–1.98 Å, 2 Zn at 2.04 Å
Volume 47.4 Å³ per formula unit, formation energy 50 kcal/mol